Relaxed crystal structures (calculated, machine-learned potential, ±0.7 kcal/mol per atom)

Cs2Na2B10O17
Space group C2/c (No. 15), 124 atoms in the conventional cell
Cell: a = 21.542 Å, b = 6.532 Å, c = 11.006 Å, β = 105.96 °
Cs ×8 at 0.0604 0.3087 0.5957; neighbours 12 O at 2.93–3.92 Å
Na ×8 at 0.2335 0.5419 0.1842; neighbours 7 O at 2.30–2.58 Å
B ×8 at 0.4451 0.6936 0.2639; neighbours 3 O at 1.35–1.38 Å
B ×8 at 0.1554 0.3646 0.3499; neighbours 4 O at 1.44–1.50 Å
B ×8 at 0.1811 0.9246 0.0056; neighbours 3 O at 1.36–1.39 Å
B ×8 at 0.3546 0.3221 0.8590; neighbours 4 O at 1.43–1.48 Å
B ×8 at 0.1664 0.2755 0.9365; neighbours 3 O at 1.35–1.40 Å
O ×8 at 0.1747 0.0193 0.6207; neighbours 2 B at 1.36–1.48 Å, 1 Na at 2.52 Å, 1 Cs at 3.06 Å
O ×8 at 0.1816 0.7224 0.9780; neighbours 2 B at 1.36–1.48 Å, 1 Na at 2.53 Å, 1 Cs at 3.22 Å
O ×4 at 0.0000 0.0979 0.2500; neighbours 2 B at 1.38 Å, 4 Cs at 3.58–3.92 Å
O ×8 at 0.0778 0.1333 0.1391; neighbours 2 B at 1.35–1.48 Å, 3 Cs at 2.93–3.68 Å
O ×8 at 0.4164 0.1589 0.6804; neighbours 2 B at 1.36–1.50 Å, 2 Cs at 3.22–3.30 Å
O ×8 at 0.1816 0.2674 0.2578; neighbours 2 B at 1.43 Å, 2 Na at 2.30–2.37 Å, 1 Cs at 3.89 Å
O ×8 at 0.1841 0.0749 0.9176; neighbours 2 B at 1.39 Å, 1 Na at 2.47 Å
O ×8 at 0.3285 0.9157 0.6507; neighbours 2 B at 1.35–1.48 Å, 1 Na at 2.55 Å, 1 Cs at 3.21 Å
O ×8 at 0.1444 0.3221 0.0371; neighbours 2 B at 1.35–1.48 Å, 1 Na at 2.58 Å, 1 Cs at 3.19 Å
Volume 372.3 Å³ per formula unit, formation energy −1929 kcal/mol

CsBO6
Space group P1 (No. 1), 8 atoms in the conventional cell
Cell: a = 4.561 Å, b = 6.065 Å, c = 6.599 Å, α = 116.38 °, β = 105.24 °, γ = 92.98 °
Cs ×1 at 0.1124 0.0162 0.1220; neighbours 13 O at 3.04–4.01 Å
B ×1 at 0.4528 0.3904 0.8684; neighbours 3 O at 1.33 Å
O ×1 at 0.2890 0.6382 0.3722; neighbours 1 O at 1.27 Å, 2 Cs at 3.33–3.39 Å
O ×1 at 0.7303 0.5757 0.5361; neighbours 1 O at 1.27 Å, 2 Cs at 3.45–3.69 Å
O ×1 at 0.5234 0.6379 0.9530; neighbours 1 B at 1.33 Å, 2 Cs at 3.04 Å
O ×1 at 0.5892 0.2735 0.9889; neighbours 1 B at 1.35 Å, 2 Cs at 3.07–3.13 Å
O ×1 at 0.2329 0.2404 0.6575; neighbours 1 B at 1.35 Å, 2 Cs at 3.04–4.01 Å
O ×1 at 0.5701 0.7277 0.5019; neighbours 2 O at 1.27 Å, 3 Cs at 3.71–3.99 Å
Volume 154.7 Å³ per formula unit, formation energy −147 kcal/mol

CsBO2
Space group R-3c (No. 167), 72 atoms in the conventional cell
Cell: a = 13.630 Å, c = 8.167 Å
Cs ×18 at 0.5591 0.0000 0.2500; neighbours 7 O at 3.00–3.25 Å
B ×18 at 0.4391 0.7725 0.9167; neighbours 3 O at 1.32–1.41 Å
O ×18 at 0.7680 0.3333 0.5833; neighbours 2 B at 1.41 Å, 2 Cs at 3.06 Å
O ×18 at 0.8692 0.3333 0.0833; neighbours 1 B at 1.32 Å, 5 Cs at 3.00–3.25 Å
Volume 73.0 Å³ per formula unit, formation energy −235 kcal/mol

CsB5O8
Space group Pbca (No. 61), 112 atoms in the conventional cell
Cell: a = 8.660 Å, b = 20.828 Å, c = 8.705 Å
Cs ×8 at 0.9793 0.1141 0.1329; neighbours 13 O at 3.02–3.99 Å
B ×8 at 0.8828 0.1182 0.5352; neighbours 4 O at 1.46–1.49 Å
B ×8 at 0.6857 0.9549 0.2453; neighbours 3 O at 1.34–1.38 Å
B ×8 at 0.8256 0.2670 0.0289; neighbours 3 O at 1.34–1.39 Å
B ×8 at 0.7607 0.0129 0.4891; neighbours 3 O at 1.34–1.38 Å
B ×8 at 0.0850 0.3018 0.0005; neighbours 3 O at 1.34–1.38 Å
O ×8 at 0.0381 0.1369 0.4863; neighbours 2 B at 1.34–1.46 Å, 2 Cs at 3.15–3.99 Å
O ×8 at 0.8292 0.0660 0.4340; neighbours 2 B at 1.34–1.47 Å, 2 Cs at 3.09–3.24 Å
O ×8 at 0.8846 0.0985 0.6961; neighbours 2 B at 1.34–1.46 Å, 1 Cs at 3.90 Å
O ×8 at 0.7740 0.1727 0.5155; neighbours 2 B at 1.34–1.49 Å, 2 Cs at 3.11–3.97 Å
O ×8 at 0.7523 0.9983 0.1451; neighbours 2 B at 1.38 Å, 2 Cs at 3.11–3.89 Å
O ×8 at 0.9827 0.2536 0.0389; neighbours 2 B at 1.38 Å, 1 Cs at 3.02 Å
O ×8 at 0.8126 0.0321 0.9001; neighbours 2 B at 1.37 Å, 2 Cs at 3.02–3.55 Å
O ×8 at 0.2360 0.2125 0.4683; neighbours 2 B at 1.37 Å, 1 Cs at 3.07 Å
Volume 196.3 Å³ per formula unit, formation energy −874 kcal/mol